Mixtures of solids and their lowest-energy products at 0 K (computed)

Gd2O3 + Nd: no products of lower energy found
SmN + Li: no products of lower energy found
NbCl5 + IrCl3: no products of lower energy found

HfS2 + Ir: no products of lower energy found
AlCl3 + AuCl3: no products of lower energy found
SnO2 + Pt: no products of lower energy found
3 WCl4 + 4 Gd -> 3 W + 4 GdCl3   −27.59 ± 0.4 eV